# Crystal structures (calculated, ±0.05 eV/atom)

NaPd2Cd
Space group Fm-3m (No. 225), 16 atoms in the conventional cell
Cell: a = 6.422 Å
Na ×4 at 0.5000 0.5000 0.5000; neighbours 8 Pd at 2.78 Å, 6 Cd at 3.21 Å
Cd ×4 at 0.0000 0.5000 0.5000; neighbours 8 Pd at 2.78 Å, 6 Na at 3.21 Å
Pd ×8 at 0.7500 0.7500 0.7500; neighbours 4 Na at 2.78 Å, 4 Cd at 2.78 Å, 6 Pd at 3.21 Å
Volume 66.2 Å³ per formula unit, formation energy -0.242 eV/atom
Same arrangement of atoms: LiRhTl2, Lu2PtAg, MnCo2Ga, YbCe2In

Sc3Ga2
Space group I4/mcm (No. 140), 80 atoms in the conventional cell
Cell: a = 10.772 Å, c = 13.966 Å
Sc ×32 at 0.4339 0.2957 0.1359; neighbours 6 Ga at 2.75–3.04 Å, 9 Sc at 3.27–3.82 Å
Sc ×8 at 0.0000 0.5000 0.1470; neighbours 6 Ga at 2.73–3.44 Å, 8 Sc at 2.88–4.10 Å
Sc ×8 at 0.6703 0.1703 0.0000; neighbours 5 Ga at 2.79–3.23 Å, 10 Sc at 3.31–3.45 Å
Ga ×16 at 0.6765 0.1765 0.1994; neighbours 1 Ga at 2.65 Å, 9 Sc at 2.79–3.44 Å
Ga ×8 at 0.8821 0.3821 0.0000; neighbours 9 Sc at 2.73–3.23 Å
Ga ×4 at 0.5000 0.5000 0.0000; neighbours 8 Sc at 2.99 Å
Ga ×4 at 0.0000 0.0000 0.7500; neighbours 8 Sc at 2.81 Å
Volume 101.3 Å³ per formula unit, formation energy -0.613 eV/atom
Same arrangement of atoms: Y3Ga2